# Crystal structures (calculated, from a machine-learned potential, ±3 kJ/mol per atom)

### LiCoSiO4
Space group P4_322 (No. 95), 28 atoms in the conventional cell
Cell: a = 5.663 Å, c = 7.936 Å
Li ×4 at 0.5000 0.7198 0.0000; neighbours 6 O at 1.98–2.18 Å
Co ×4 at 0.7206 0.0000 0.2500; neighbours 6 O at 1.93–2.12 Å
Si ×4 at 0.7571 0.7571 0.6250; neighbours 4 O at 1.64–1.66 Å
O ×8 at 0.4820 0.7568 0.2593; neighbours 1 Si at 1.64 Å, 1 Co at 1.93 Å, 2 Li at 1.98–2.07 Å
O ×8 at 0.7588 0.0059 0.9983; neighbours 1 Si at 1.66 Å, 2 Co at 2.01–2.12 Å, 1 Li at 2.18 Å
Volume 63.6 Å³ per formula unit, formation energy -1508 kJ/mol

### Li2CoSiO4
Space group Pca2_1 (No. 29), 64 atoms in the conventional cell
Cell: a = 10.292 Å, b = 5.195 Å, c = 12.899 Å
Li ×4 at 0.9651 0.4512 0.4366; neighbours 4 O at 1.92–1.97 Å
Li ×4 at 0.9529 0.9428 0.0617; neighbours 4 O at 1.93–2.06 Å
Li ×4 at 0.2148 0.8859 0.7002; neighbours 4 O at 1.87–2.13 Å
Li ×4 at 0.2160 0.3821 0.8023; neighbours 4 O at 1.88–2.14 Å
Co ×4 at 0.0376 0.4494 0.1869; neighbours 4 O at 1.96–1.98 Å
Co ×4 at 0.2078 0.0397 0.9419; neighbours 4 O at 1.91–2.00 Å
Si ×4 at 0.0346 0.9580 0.3131; neighbours 4 O at 1.63 Å
Si ×4 at 0.2083 0.5454 0.5587; neighbours 4 O at 1.62 Å
O ×4 at 0.0245 0.9066 0.7086; neighbours 1 Si at 1.64 Å, 2 Li at 1.96–2.06 Å, 1 Co at 1.98 Å
O ×4 at 0.0087 0.3453 0.8100; neighbours 1 Si at 1.64 Å, 2 Li at 1.96–2.14 Å, 1 Co at 1.97 Å
O ×4 at 0.0609 0.4335 0.5641; neighbours 1 Si at 1.63 Å, 2 Li at 1.92–1.96 Å, 1 Co at 1.98 Å
O ×4 at 0.0302 0.9217 0.9181; neighbours 1 Si at 1.63 Å, 1 Co at 1.95 Å, 2 Li at 1.95–2.02 Å
O ×4 at 0.1908 0.0159 0.3127; neighbours 1 Si at 1.64 Å, 2 Li at 1.87–2.13 Å, 1 Co at 1.97 Å
O ×4 at 0.2253 0.4994 0.1726; neighbours 1 Si at 1.64 Å, 2 Li at 1.88–2.13 Å, 1 Co at 1.96 Å
O ×4 at 0.2051 0.8592 0.5501; neighbours 1 Si at 1.63 Å, 1 Co at 1.91 Å, 2 Li at 1.93 Å
O ×4 at 0.2120 0.4206 0.9623; neighbours 1 Si at 1.62 Å, 2 Li at 1.97–2.07 Å, 1 Co at 2.00 Å
Volume 86.2 Å³ per formula unit, formation energy -1875 kJ/mol

### LiCoSiO4
Space group P2_1/c (No. 14), 84 atoms in the conventional cell
Cell: a = 8.572 Å, b = 7.810 Å, c = 17.091 Å, β = 119.71 °
Li ×4 at 0.8201 0.0389 0.5580; neighbours 4 O at 2.02–2.12 Å
Li ×4 at 0.1312 0.9813 0.8948; neighbours 4 O at 2.07–2.13 Å
Li ×4 at 0.4921 0.1751 0.2497; neighbours 3 O at 1.83 Å
Co ×4 at 0.5610 0.7458 0.0946; neighbours 4 O at 1.81–1.88 Å
Co ×4 at 0.1444 0.7801 0.7292; neighbours 4 O at 1.84–1.88 Å
Co ×4 at 0.8260 0.7431 0.4333; neighbours 4 O at 1.83–1.88 Å
Si ×4 at 0.5379 0.3442 0.0947; neighbours 4 O at 1.62–1.64 Å
Si ×4 at 0.1294 0.1640 0.7227; neighbours 4 O at 1.62 Å
Si ×4 at 0.8052 0.3465 0.4239; neighbours 4 O at 1.62–1.64 Å
O ×4 at 0.3526 0.4780 0.8902; neighbours 1 Si at 1.62 Å, 1 Co at 1.87 Å, 1 Li at 2.12 Å
O ×4 at 0.1020 0.6269 0.6392; neighbours 1 Si at 1.64 Å, 1 Co at 1.84 Å, 1 Li at 2.12 Å
O ×4 at 0.4255 0.7719 0.9739; neighbours 1 Si at 1.63 Å, 1 Co at 1.81 Å
O ×4 at 0.7447 0.7382 0.3090; neighbours 1 Si at 1.62 Å, 1 Li at 1.83 Å, 1 Co at 1.88 Å
O ×4 at 0.9297 0.2197 0.5085; neighbours 1 Si at 1.64 Å, 1 Co at 1.84 Å, 1 Li at 2.09 Å
O ×4 at 0.0624 0.9846 0.6675; neighbours 1 Si at 1.63 Å, 1 Co at 1.85 Å, 1 Li at 2.03 Å
O ×4 at 0.2361 0.1273 0.8311; neighbours 1 Si at 1.63 Å, 1 Co at 1.85 Å, 1 Li at 2.07 Å
O ×4 at 0.6088 0.2411 0.1888; neighbours 1 Si at 1.62 Å, 1 Li at 1.84 Å, 1 Co at 1.88 Å
O ×4 at 0.7952 0.5276 0.4686; neighbours 1 Si at 1.63 Å, 1 Co at 1.85 Å, 1 Li at 2.13 Å
O ×4 at 0.3231 0.3861 0.0498; neighbours 1 Si at 1.64 Å, 1 Co at 1.83 Å, 1 Li at 2.02 Å
O ×4 at 0.6061 0.2650 0.3646; neighbours 1 Si at 1.62 Å, 1 Li at 1.84 Å, 1 Co at 1.88 Å
O ×4 at 0.9511 0.2792 0.6951; neighbours 1 Si at 1.63 Å, 1 Co at 1.84 Å, 1 Li at 2.07 Å
Volume 82.8 Å³ per formula unit, formation energy -1497 kJ/mol

### Li2CoSiO4
Space group Pnma (No. 62), 32 atoms in the conventional cell
Cell: a = 10.737 Å, b = 6.143 Å, c = 5.001 Å
Li ×8 at 0.8315 0.9959 0.7039; neighbours 4 O at 1.92–2.03 Å
Co ×4 at 0.9234 0.2500 0.3045; neighbours 4 O at 1.95–2.02 Å
Si ×4 at 0.5867 0.2500 0.6910; neighbours 4 O at 1.63 Å
O ×8 at 0.6602 0.0346 0.7991; neighbours 1 Si at 1.63 Å, 2 Li at 1.92–2.03 Å, 1 Co at 1.97 Å
O ×4 at 0.5875 0.2500 0.3640; neighbours 1 Si at 1.64 Å, 2 Li at 1.92 Å, 1 Co at 1.95 Å
O ×4 at 0.9425 0.2500 0.7068; neighbours 1 Si at 1.63 Å, 2 Li at 1.96 Å, 1 Co at 2.02 Å
Volume 82.5 Å³ per formula unit, formation energy -1907 kJ/mol

### LiCoSiO4
Space group Pc (No. 7), 28 atoms in the conventional cell
Cell: a = 8.035 Å, b = 5.236 Å, c = 8.230 Å, β = 105.87 °
Li ×2 at 0.0299 0.3411 0.9226; neighbours 4 O at 1.91–2.02 Å
Li ×2 at 0.4967 0.8335 0.7192; neighbours 4 O at 1.95–2.04 Å
Co ×2 at 0.1331 0.8321 0.7965; neighbours 4 O at 1.82–1.89 Å
Co ×2 at 0.6289 0.3296 0.6097; neighbours 4 O at 1.83–1.86 Å
Si ×2 at 0.7525 0.1666 0.9883; neighbours 4 O at 1.62 Å
Si ×2 at 0.2615 0.3302 0.6747; neighbours 4 O at 1.62–1.64 Å
O ×2 at 0.1172 0.6757 0.9900; neighbours 1 Si at 1.64 Å, 1 Co at 1.83 Å, 1 Li at 1.91 Å
O ×2 at 0.6726 0.8800 0.9485; neighbours 1 Si at 1.63 Å, 1 Co at 1.83 Å, 1 Li at 2.04 Å
O ×2 at 0.1840 0.1782 0.8110; neighbours 1 Si at 1.63 Å, 1 Co at 1.85 Å, 1 Li at 1.93 Å
O ×2 at 0.2993 0.6276 0.7326; neighbours 1 Si at 1.63 Å, 1 Co at 1.89 Å, 1 Li at 1.95 Å
O ×2 at 0.7854 0.2865 0.8174; neighbours 1 Si at 1.63 Å, 1 Co at 1.84 Å, 1 Li at 1.94 Å
O ×2 at 0.4346 0.1876 0.6574; neighbours 1 Si at 1.62 Å, 1 Co at 1.86 Å, 1 Li at 1.95 Å
O ×2 at 0.6180 0.6731 0.5662; neighbours 1 Si at 1.63 Å, 1 Co at 1.83 Å, 1 Li at 1.98 Å
O ×2 at 0.9474 0.8138 0.6120; neighbours 1 Si at 1.62 Å, 1 Co at 1.82 Å, 1 Li at 2.02 Å
Volume 83.3 Å³ per formula unit, formation energy -1508 kJ/mol

### LiCoSiO4
Space group Cc (No. 9), 224 atoms in the conventional cell
Cell: a = 17.362 Å, b = 9.721 Å, c = 15.953 Å, β = 98.67 °
Li ×4 at 0.4943 0.7041 0.0032; neighbours 4 O at 1.91–2.01 Å
Li ×4 at 0.3603 0.0558 0.2525; neighbours 4 O at 1.97–2.03 Å
Li ×4 at 0.3279 0.5868 0.2504; neighbours 4 O at 1.94–2.01 Å
Li ×4 at 0.2784 0.4216 0.0014; neighbours 4 O at 1.92–2.00 Å
Li ×4 at 0.2443 0.9568 0.0037; neighbours 4 O at 1.92–2.00 Å
Li ×4 at 0.1132 0.3098 0.2523; neighbours 4 O at 1.97–1.99 Å
Li ×4 at 0.0750 0.8335 0.2547; neighbours 4 O at 1.93–2.07 Å
Li ×4 at 0.0293 0.6720 0.0034; neighbours 4 O at 1.92–1.99 Å
Co ×4 at 0.4236 0.2995 0.1282; neighbours 4 O at 1.83–1.86 Å
Co ×4 at 0.3881 0.8338 0.1291; neighbours 4 O at 1.84–1.86 Å
Co ×4 at 0.3397 0.3351 0.3774; neighbours 4 O at 1.85–1.87 Å
Co ×4 at 0.3050 0.8059 0.3785; neighbours 4 O at 1.85 Å
Co ×4 at 0.1723 0.5462 0.1270; neighbours 4 O at 1.83–1.86 Å
Co ×4 at 0.1388 0.0844 0.1307; neighbours 4 O at 1.84–1.86 Å
Co ×4 at 0.0867 0.0865 0.3784; neighbours 4 O at 1.84–1.87 Å
Co ×4 at 0.0574 0.5518 0.3801; neighbours 4 O at 1.86 Å
Si ×4 at 0.4882 0.5868 0.1904; neighbours 4 O at 1.62 Å
Si ×4 at 0.4282 0.5874 0.4396; neighbours 4 O at 1.62 Å
Si ×4 at 0.3992 0.0556 0.4424; neighbours 4 O at 1.62–1.64 Å
Si ×4 at 0.2690 0.3032 0.1873; neighbours 4 O at 1.62 Å
Si ×4 at 0.2359 0.8363 0.1899; neighbours 4 O at 1.62 Å
Si ×4 at 0.1804 0.3350 0.4399; neighbours 4 O at 1.62–1.64 Å
Si ×4 at 0.1481 0.8045 0.4436; neighbours 4 O at 1.62 Å
Si ×4 at 0.0178 0.5535 0.1886; neighbours 4 O at 1.62 Å
O ×4 at 0.4961 0.1649 0.1126; neighbours 1 Si at 1.63 Å, 1 Co at 1.86 Å, 1 Li at 1.92 Å
O ×4 at 0.4765 0.4227 0.2038; neighbours 1 Si at 1.63 Å, 1 Co at 1.84 Å, 1 Li at 1.98 Å
O ×4 at 0.4433 0.9592 0.2015; neighbours 1 Si at 1.62 Å, 1 Co at 1.84 Å, 1 Li at 1.99 Å
O ×4 at 0.4182 0.8425 0.0237; neighbours 1 Si at 1.63 Å, 1 Co at 1.84 Å, 1 Li at 1.95 Å
O ×4 at 0.4762 0.9707 0.4261; neighbours 1 Si at 1.62 Å, 1 Co at 1.86 Å, 1 Li at 1.99 Å
O ×4 at 0.3904 0.3789 0.0248; neighbours 1 Si at 1.63 Å, 1 Co at 1.83 Å, 1 Li at 1.97 Å
O ×4 at 0.4039 0.6618 0.1785; neighbours 1 Si at 1.62 Å, 1 Co at 1.85 Å, 1 Li at 2.01 Å
O ×4 at 0.4316 0.4229 0.4233; neighbours 1 Si at 1.62 Å, 1 Co at 1.86 Å, 1 Li at 1.98 Å
O ×4 at 0.3715 0.1562 0.3611; neighbours 1 Si at 1.64 Å, 1 Co at 1.86 Å, 1 Li at 1.97 Å
O ×4 at 0.3678 0.6567 0.3628; neighbours 1 Si at 1.63 Å, 1 Co at 1.85 Å, 1 Li at 1.94 Å
O ×4 at 0.3414 0.2096 0.1669; neighbours 1 Si at 1.62 Å, 1 Co at 1.86 Å, 1 Li at 2.02 Å
O ×4 at 0.3296 0.9500 0.4546; neighbours 1 Si at 1.62 Å, 1 Co at 1.86 Å, 1 Li at 2.00 Å
O ×4 at 0.2817 0.8718 0.1105; neighbours 1 Si at 1.63 Å, 1 Co at 1.86 Å, 1 Li at 1.92 Å
O ×4 at 0.2972 0.3973 0.2708; neighbours 1 Si at 1.63 Å, 1 Co at 1.85 Å, 1 Li at 1.96 Å
O ×4 at 0.2930 0.8919 0.2738; neighbours 1 Si at 1.63 Å, 1 Co at 1.85 Å, 1 Li at 2.03 Å
O ×4 at 0.2429 0.4097 0.1093; neighbours 1 Si at 1.63 Å, 1 Co at 1.86 Å, 1 Li at 1.92 Å
O ×4 at 0.2266 0.6713 0.2005; neighbours 1 Si at 1.62 Å, 1 Co at 1.84 Å, 1 Li at 1.99 Å
O ×4 at 0.2688 0.3926 0.4472; neighbours 1 Si at 1.62 Å, 1 Co at 1.87 Å, 1 Li at 2.00 Å
O ×4 at 0.1954 0.2090 0.2030; neighbours 1 Si at 1.62 Å, 1 Co at 1.85 Å, 1 Li at 1.99 Å
O ×4 at 0.1699 0.0965 0.0259; neighbours 1 Si at 1.63 Å, 1 Co at 1.84 Å, 1 Li at 1.94 Å
O ×4 at 0.2247 0.7221 0.4243; neighbours 1 Si at 1.62 Å, 1 Co at 1.86 Å, 1 Li at 2.00 Å
O ×4 at 0.1414 0.6282 0.0239; neighbours 1 Si at 1.63 Å, 1 Co at 1.83 Å, 1 Li at 1.97 Å
O ×4 at 0.1513 0.9101 0.1782; neighbours 1 Si at 1.62 Å, 1 Co at 1.86 Å, 1 Li at 2.07 Å
O ×4 at 0.1804 0.1702 0.4242; neighbours 1 Si at 1.62 Å, 1 Co at 1.87 Å, 1 Li at 1.98 Å
O ×4 at 0.1221 0.4061 0.3617; neighbours 1 Si at 1.64 Å, 1 Co at 1.86 Å, 1 Li at 1.97 Å
O ×4 at 0.1166 0.9071 0.3647; neighbours 1 Si at 1.63 Å, 1 Co at 1.84 Å, 1 Li at 1.93 Å
O ×4 at 0.0904 0.4601 0.1683; neighbours 1 Si at 1.63 Å, 1 Co at 1.85 Å, 1 Li at 1.98 Å
O ×4 at 0.0797 0.6966 0.4563; neighbours 1 Si at 1.62 Å, 1 Co at 1.86 Å, 1 Li at 2.01 Å
O ×4 at 0.0318 0.1156 0.1083; neighbours 1 Si at 1.63 Å, 1 Co at 1.86 Å, 1 Li at 1.91 Å
O ×4 at 0.0478 0.1477 0.2704; neighbours 1 Si at 1.63 Å, 1 Co at 1.85 Å, 1 Li at 1.99 Å
O ×4 at 0.0431 0.6406 0.2757; neighbours 1 Si at 1.63 Å, 1 Co at 1.86 Å, 1 Li at 2.00 Å
O ×4 at 0.0159 0.1485 0.4463; neighbours 1 Si at 1.62 Å, 1 Co at 1.86 Å, 1 Li at 1.97 Å
Volume 83.2 Å³ per formula unit, formation energy -1512 kJ/mol